Crystal structures (computed, machine-learned potential, ±0.05 eV per atom)

### LiBe2Ir
Space group Fm-3m (No. 225), 16 atoms in the conventional cell
Cell: a = 5.460 Å
Li ×4 at 0.0000 0.0000 0.0000; neighbours 8 Be at 2.36 Å, 6 Ir at 2.73 Å
Be ×8 at 0.7500 0.7500 0.7500; neighbours 4 Ir at 2.36 Å, 4 Li at 2.36 Å
Ir ×4 at 0.5000 0.5000 0.5000; neighbours 8 Be at 2.36 Å, 6 Li at 2.73 Å
Volume 40.7 Å³ per formula unit, formation energy -1.27 eV per formula unit
Same arrangement of atoms: NaTl2Pb, CaCeCd2, YLuCd2, MgPmHg2

### BeMnIr2
Space group Cm (No. 8), 8 atoms in the conventional cell
Cell: a = 8.959 Å, b = 2.773 Å, c = 4.250 Å, β = 110.49 °
Mn ×2 at 0.4922 0.0000 0.7966; neighbours 8 Ir at 2.48–3.51 Å, 3 Be at 2.59–2.88 Å, 2 Mn at 2.77 Å
Be ×2 at 0.2471 0.5000 0.4399; neighbours 7 Ir at 2.42–2.60 Å, 3 Mn at 2.59–2.88 Å
Ir ×2 at 0.0122 0.0000 0.3186; neighbours 3 Be at 2.42–2.60 Å, 4 Mn at 2.52–2.57 Å, 6 Ir at 2.72–3.06 Å
Ir ×2 at 0.2484 0.0000 0.9449; neighbours 4 Mn at 2.48–3.51 Å, 4 Be at 2.52–2.55 Å, 6 Ir at 2.72–3.06 Å
Volume 49.5 Å³ per formula unit, formation energy -0.98 eV per formula unit

Crystal structures (±5 kJ/mol per atom)

### Be2MnIr
Space group Fm-3m (No. 225), 16 atoms in the conventional cell
Cell: a = 5.527 Å
Mn ×4 at 0.0000 0.0000 0.5000
Be ×8 at 0.2500 0.2500 0.2500
Ir ×4 at 0.5000 0.0000 0.5000
Volume 42.2 Å³ per formula unit, formation energy -176 kJ/mol

### Be2IrPd
Space group Fm-3m (No. 225), 16 atoms in the conventional cell
Cell: a = 5.559 Å
Be ×8 at 0.2500 0.7500 0.7500
Ir ×4 at 0.5000 0.0000 0.5000
Pd ×4 at 0.5000 0.5000 0.5000
Volume 42.9 Å³ per formula unit, formation energy -232 kJ/mol

### Be2RuIr
Space group Fm-3m (No. 225), 16 atoms in the conventional cell
Cell: a = 5.543 Å
Be ×8 at 0.2500 0.7500 0.2500
Ir ×4 at 0.5000 0.0000 0.5000
Ru ×4 at 0.5000 0.0000 0.0000
Volume 42.6 Å³ per formula unit, formation energy -127 kJ/mol

### BeIr2Si
Space group Fm-3m (No. 225), 16 atoms in the conventional cell
Cell: a = 5.722 Å
Be ×4 at 0.5000 0.5000 0.5000
Si ×4 at 0.0000 0.0000 0.0000
Ir ×8 at 0.7500 0.7500 0.2500
Volume 46.8 Å³ per formula unit, formation energy -243 kJ/mol